Polymorphs of Mg16AuAl12 (computed, ±4 kcal/mol)

a) R3m, 567.0 Å³ per formula unit, relative energy 12.8 kcal/mol
   Mg: 3 to 7 Mg at 2.98–3.33 Å, 5 to 12 Al at 2.85–3.27 Å, 0 to 1 Au at 2.72–2.95 Å
   Al: 3 Al at 2.68–2.77 Å, 7 to 8 Mg at 2.85–3.27 Å, 0 to 1 Au at 2.88 Å
   Au: 4 Mg at 2.72–2.95 Å, 6 Al at 2.88 Å
b) Cm, 567.0 Å³ per formula unit, relative energy 0.0 kcal/mol
   Mg: 4 to 12 Al at 2.83–3.25 Å, 4 to 7 Mg at 3.01–3.43 Å, 0 to 1 Au at 2.81–3.17 Å
   Al: 0 to 1 Au at 2.64–2.69 Å, 3 Al at 2.66–2.75 Å, 7 to 8 Mg at 2.83–3.25 Å
   Au: 3 Al at 2.64–2.69 Å, 8 Mg at 2.81–3.17 Å

Polymorphs of Mg16ErAl12 (±7 meV/atom)

A) R3m, 578.5 Å³ per formula unit, relative energy 8 meV/atom; a = 15.046 Å, c = 8.851 Å
   Er: 7 Mg at 3.08–3.55 Å, 9 Al at 3.19–3.22 Å
   Mg: 4 to 12 Al at 2.80–3.21 Å, 0 to 1 Er at 3.08–3.55 Å, 3 to 8 Mg at 3.04–3.52 Å
   Al: 3 Al at 2.67–2.77 Å, 6 to 8 Mg at 2.80–3.21 Å, 0 to 1 Er at 3.19–3.22 Å
B) I-43m, 577.0 Å³ per formula unit, relative energy 0 meV/atom; a = 10.489 Å
   Er: 12 Al at 3.20 Å, 4 Mg at 3.24 Å
   Mg: 5 to 6 Al at 2.85–3.17 Å, 6 to 8 Mg at 3.02–3.50 Å, 0 to 1 Er at 3.24 Å
   Al: 3 Al at 2.68–2.76 Å, 7 Mg at 2.85–3.17 Å, 1 Er at 3.20 Å